## Crystal structures of NdNiIn (computed, ±0.5 kcal/mol)

a) Amm2, 66.9 Å³ per formula unit, relative energy 7.9 kcal/mol
   Nd: 6 Ni at 2.96–3.84 Å, 6 In at 3.25 Å, 8 Nd at 3.87–4.73 Å
   In: 3 Ni at 2.61–2.63 Å, 6 Nd at 3.25 Å
   Ni: 3 In at 2.61–2.63 Å, 6 Nd at 2.96–3.84 Å

b) P-62m, 62.6 Å³ per formula unit, relative energy 0.0 kcal/mol
   Nd: 5 Ni at 2.97–3.09 Å, 6 In at 3.19–3.33 Å, 6 Nd at 3.89 Å
   In: 4 Ni at 2.68–2.86 Å, 6 Nd at 3.19–3.33 Å, 2 In at 3.19 Å
   Ni: 6 In at 2.68 Å, 3 Nd at 3.09 Å
   Ni: 3 In at 2.86 Å, 6 Nd at 2.97 Å

---

## Crystal structures of NdPdAs (±7 meV/atom)

a) P6_3/mmc, 61.9 Å³ per formula unit, relative energy 0 meV/atom; a = 4.321 Å, c = 7.659 Å
   Nd (0.000, 0.000, 0.500): 6 Pd at 3.15 Å, 6 As at 3.15 Å, 8 Nd at 3.83–4.32 Å
   As (0.667, 0.333, 0.250): 3 Pd at 2.49 Å, 6 Nd at 3.15 Å
   Pd (0.333, 0.667, 0.250): 3 As at 2.49 Å, 6 Nd at 3.15 Å
b) P6/mmm, 64.8 Å³ per formula unit, relative energy 582 meV/atom; a = 4.471 Å, c = 7.485 Å
   Nd (0.000, 0.000, 0.246): 6 Pd at 3.17 Å, 6 As at 3.21 Å, 8 Nd at 3.68–4.47 Å
   As (0.667, 0.333, 0.500): 3 As at 2.58 Å, 6 Nd at 3.21 Å
   Pd (0.333, 0.667, 0.000): 3 Pd at 2.58 Å, 6 Nd at 3.17 Å
c) P6_3mc, 61.9 Å³ per formula unit, relative energy 0 meV/atom; a = 4.322 Å, c = 7.653 Å
   Nd (0.000, 0.000, 0.499): 6 As at 3.11–3.18 Å, 6 Pd at 3.12–3.17 Å, 8 Nd at 3.83–4.32 Å
   As (0.667, 0.333, 0.256): 3 Pd at 2.50 Å, 6 Nd at 3.11–3.18 Å
   Pd (0.333, 0.667, 0.244): 3 As at 2.50 Å, 6 Nd at 3.12–3.17 Å

---

## Crystal structures of NdPdIn

a) P-62m, 66.7 Å³ per formula unit, relative energy 0 meV/atom; a = 7.652 Å, c = 3.949 Å
   Nd (0.412, 0.412, 0.000): 5 Pd at 3.04–3.16 Å, 6 In at 3.24–3.39 Å, 6 Nd at 3.95–4.00 Å
   In (0.000, 0.252, 0.500): 4 Pd at 2.76–2.91 Å, 6 Nd at 3.24–3.39 Å, 2 In at 3.34 Å
   Pd (0.333, 0.667, 0.500): 3 In at 2.91 Å, 6 Nd at 3.04 Å
   Pd (0.000, 0.000, 0.000): 6 In at 2.76 Å, 3 Nd at 3.16 Å

b) P-6m2, 68.7 Å³ per formula unit, relative energy 131 meV/atom; a = 4.676 Å, c = 3.628 Å
   Nd (0.667, 0.333, 0.000): 6 In at 3.25 Å, 6 Pd at 3.25 Å, 8 Nd at 3.63–4.68 Å
   In (0.333, 0.667, 0.500): 3 Pd at 2.70 Å, 6 Nd at 3.25 Å
   Pd (0.000, 0.000, 0.500): 3 In at 2.70 Å, 6 Nd at 3.25 Å

---

## Crystal structures of NdPdSn (±0.5 kcal/mol)

a) P-62m, 66.4 Å³ per formula unit, relative energy 0.0 kcal/mol; a = 7.506 Å, c = 4.081 Å
   Nd (0.000, 0.588, 0.000): 5 Pd at 3.05–3.09 Å, 6 Sn at 3.24–3.38 Å, 6 Nd at 3.92–4.08 Å
   Sn (0.748, 0.748, 0.500): 4 Pd at 2.78–2.86 Å, 6 Nd at 3.24–3.38 Å, 2 Sn at 3.28 Å
   Pd (0.667, 0.333, 0.500): 3 Sn at 2.86 Å, 6 Nd at 3.05 Å
   Pd (0.000, 0.000, 0.000): 6 Sn at 2.78 Å, 3 Nd at 3.09 Å
b) Pnma, 67.5 Å³ per formula unit, relative energy 0.4 kcal/mol; a = 7.368 Å, b = 4.654 Å, c = 7.875 Å
   Nd (0.488, 0.750, 0.202): 6 Pd at 3.09–3.40 Å, 6 Sn at 3.22–3.33 Å, 6 Nd at 3.76–4.65 Å
   Sn (0.812, 0.750, 0.913): 4 Pd at 2.69–2.87 Å, 6 Nd at 3.22–3.33 Å
   Pd (0.298, 0.250, 0.416): 4 Sn at 2.69–2.87 Å, 6 Nd at 3.09–3.40 Å

---

## Crystal structures of NdPt2Ge2 (±0.8 kcal/mol)

a) I4/mmm, 92.3 Å³ per formula unit, energy above the lowest 9.7 kcal/mol
   Nd: 10 Ge at 3.27–3.81 Å, 8 Pt at 3.31 Å, 4 Nd at 4.28 Å
   Ge: 1 Ge at 2.46 Å, 4 Pt at 2.50 Å, 5 Nd at 3.27–3.81 Å
   Pt: 4 Ge at 2.50 Å, 4 Pt at 3.03 Å, 4 Nd at 3.31 Å
b) P4/nmm, 92.0 Å³ per formula unit, energy above the lowest 0.0 kcal/mol
   Nd: 9 Ge at 3.26–3.84 Å, 9 Pt at 3.28–3.68 Å, 4 Nd at 4.30 Å
   Ge: 5 Pt at 2.43–2.52 Å, 5 Nd at 3.28–3.84 Å
   Ge: 4 Pt at 2.48 Å, 4 Nd at 3.26 Å
   Pt: 5 Ge at 2.43–2.48 Å, 5 Nd at 3.28–3.68 Å
   Pt: 4 Ge at 2.52 Å, 4 Pt at 3.04 Å, 4 Nd at 3.32 Å

---

## Crystal structures of NdPt2Si2 (±7 meV/atom)

a) I4/mmm, 86.4 Å³ per formula unit, energy above the lowest 79 meV/atom; a = 4.163 Å, c = 9.974 Å
   Nd (0.500, 0.500, 0.500): 10 Si at 3.17–3.80 Å, 8 Pt at 3.25 Å, 4 Nd at 4.16 Å
   Si (0.000, 0.000, 0.619): 1 Si at 2.38 Å, 4 Pt at 2.46 Å, 5 Nd at 3.17–3.80 Å
   Pt (0.500, 0.000, 0.750): 4 Si at 2.46 Å, 4 Pt at 2.94 Å, 4 Nd at 3.25 Å
b) P4/nmm, 86.7 Å³ per formula unit, energy above the lowest 0 meV/atom; a = 4.206 Å, c = 9.800 Å; origin choice 2
   Nd (0.250, 0.250, 0.256): 9 Si at 3.19–3.81 Å, 9 Pt at 3.21–3.59 Å, 4 Nd at 4.21 Å
   Si (0.250, 0.750, 0.500): 4 Pt at 2.42 Å, 4 Nd at 3.19 Å
   Si (0.250, 0.250, 0.867): 5 Pt at 2.40–2.47 Å, 5 Nd at 3.21–3.81 Å
   Pt (0.250, 0.750, 0.000): 4 Si at 2.47 Å, 4 Pt at 2.97 Å, 4 Nd at 3.27 Å
   Pt (0.250, 0.250, 0.622): 5 Si at 2.40 Å, 5 Nd at 3.21–3.59 Å
c) I4/mmm, 88.8 Å³ per formula unit, energy above the lowest 85 meV/atom; a = 4.257 Å, c = 9.797 Å
   Nd (0.500, 0.500, 0.500): 8 Si at 3.25 Å, 10 Pt at 3.29–3.56 Å, 4 Nd at 4.26 Å
   Si (0.500, 0.000, 0.250): 4 Pt at 2.40 Å, 4 Nd at 3.25 Å
   Pt (0.500, 0.500, 0.137): 4 Si at 2.40 Å, 1 Pt at 2.68 Å, 5 Nd at 3.29–3.56 Å